Crystal structures (calculated, ±1.2 kcal/mol per atom)

### Mg14YCr
Space group P-6m2 (No. 187), 16 atoms in the conventional cell
Cell: a = 6.443 Å, c = 10.205 Å
Y ×1 at 0.6667 0.3333 0.0000; neighbours 12 Mg at 3.22 Å
Mg ×3 at 0.6793 0.8397 0.0000; neighbours 10 Mg at 3.10–3.34 Å, 2 Y at 3.22 Å
Mg ×3 at 0.6624 0.8312 0.5000; neighbours 10 Mg at 3.09–3.26 Å, 2 Cr at 3.22 Å
Mg ×6 at 0.8308 0.1692 0.2596; neighbours 1 Cr at 3.06 Å, 10 Mg at 3.09–3.27 Å, 1 Y at 3.22 Å
Mg ×2 at 0.3333 0.6667 0.2397; neighbours 12 Mg at 3.12–3.23 Å
Cr ×1 at 0.6667 0.3333 0.5000; neighbours 12 Mg at 3.06–3.22 Å
Volume 366.8 Å³ per formula unit, formation energy 24 kcal/mol

### Mg14CrZn
Space group Amm2 (No. 38), 32 atoms in the conventional cell
Cell: a = 10.097 Å, b = 6.270 Å, c = 10.838 Å
Mg ×2 at 0.0000 0.5000 0.6662; neighbours 12 Mg at 3.11–3.20 Å
Mg ×2 at 0.0000 0.0000 0.6657; neighbours 12 Mg at 3.11–3.20 Å
Mg ×4 at 0.5000 0.2484 0.9126; neighbours 8 Mg at 3.04–3.16 Å, 2 Cr at 3.08–3.18 Å, 2 Zn at 3.10–3.16 Å
Mg ×4 at 0.0000 0.2503 0.9179; neighbours 12 Mg at 3.11–3.22 Å
Mg ×8 at 0.2632 0.2499 0.0863; neighbours 1 Zn at 2.99 Å, 1 Cr at 2.99 Å, 10 Mg at 3.04–3.22 Å
Mg ×4 at 0.2540 0.5000 0.8323; neighbours 1 Zn at 3.06 Å, 11 Mg at 3.07–3.17 Å
Mg ×4 at 0.2529 0.0000 0.8317; neighbours 1 Cr at 3.07 Å, 11 Mg at 3.07–3.17 Å
Zn ×2 at 0.5000 0.5000 0.6668; neighbours 10 Mg at 2.99–3.16 Å, 2 Cr at 3.13 Å
Cr ×2 at 0.5000 0.0000 0.6675; neighbours 10 Mg at 2.99–3.18 Å, 2 Zn at 3.13 Å
Volume 343.1 Å³ per formula unit, formation energy 24 kcal/mol